Relaxed crystal structures (computed, ±0.07 eV/atom)

### ZnIn2S4
Space group R3m (No. 160), 42 atoms in the conventional cell
Cell: a = 3.869 Å, c = 72.761 Å
Zn ×3 at 0.0000 0.0000 0.4928; neighbours 4 S at 2.30–2.59 Å
Zn ×3 at 0.6667 0.3333 0.6594; neighbours 4 S at 2.30–2.58 Å
In ×3 at 0.3333 0.6667 0.5528; neighbours 4 S at 2.43–2.46 Å
In ×3 at 0.6667 0.3333 0.3861; neighbours 4 S at 2.43–2.46 Å
In ×3 at 0.0000 0.0000 0.6070; neighbours 6 S at 2.55–2.70 Å
In ×3 at 0.3333 0.6667 0.4403; neighbours 6 S at 2.55–2.70 Å
S ×3 at 0.0000 0.0000 0.3721; neighbours 3 In at 2.46 Å
S ×3 at 0.6667 0.3333 0.4195; neighbours 4 In at 2.43–2.70 Å
S ×3 at 0.3333 0.6667 0.5001; neighbours 3 Zn at 2.30 Å
S ×3 at 0.0000 0.0000 0.5388; neighbours 3 In at 2.46 Å
S ×3 at 0.6667 0.3333 0.6239; neighbours 3 In at 2.55 Å, 1 Zn at 2.58 Å
S ×3 at 0.0000 0.0000 0.4571; neighbours 3 In at 2.55 Å, 1 Zn at 2.59 Å
S ×3 at 0.6667 0.3333 0.3334; neighbours 3 Zn at 2.30 Å
S ×3 at 0.3333 0.6667 0.5862; neighbours 4 In at 2.43–2.70 Å
Volume 157.2 Å³ per formula unit, formation energy -0.764 eV/atom

### HoRe2
Space group P6_3/mmc (No. 194), 12 atoms in the conventional cell
Cell: a = 5.374 Å, c = 8.754 Å
Ho ×4 at 0.3333 0.6667 0.4378; neighbours 12 Re at 3.12–3.15 Å, 4 Ho at 3.29 Å
Re ×2 at 0.0000 0.0000 0.5000; neighbours 6 Re at 2.70 Å, 6 Ho at 3.15 Å
Re ×6 at 0.8293 0.1707 0.2500; neighbours 6 Re at 2.62–2.75 Å, 6 Ho at 3.12–3.15 Å
Volume 54.7 Å³ per formula unit, formation energy -0.231 eV/atom
Same arrangement of atoms: YbFe2, YOs2, TiOs2, HoFe2

### PuPt3
Space group I-42d (No. 122), 32 atoms in the conventional cell
Cell: a = 10.313 Å, c = 5.472 Å
Pu ×8 at 0.2500 0.4959 0.3750; neighbours 13 Pt at 2.79–3.57 Å, 4 Pu at 3.89 Å
Pt ×16 at 0.9642 0.1262 0.6765; neighbours 7 Pt at 2.61–2.94 Å, 4 Pu at 2.79–3.38 Å
Pt ×8 at 0.2500 0.7177 0.8750; neighbours 8 Pt at 2.82–2.94 Å, 5 Pu at 2.90–3.57 Å
Volume 72.8 Å³ per formula unit, formation energy -0.611 eV/atom

### Cs2HgAsCl6
Space group Fm-3m (No. 225), 40 atoms in the conventional cell
Cell: a = 10.492 Å
Cs ×8 at 0.7500 0.2500 0.2500; neighbours 12 Cl at 3.71 Å
Hg ×4 at 0.5000 0.5000 0.5000; neighbours 6 Cl at 2.76 Å
As ×4 at 0.5000 0.5000 0.0000; neighbours 6 Cl at 2.49 Å
Cl ×24 at 0.7371 0.0000 0.5000; neighbours 1 As at 2.49 Å, 1 Hg at 2.76 Å, 4 Cs at 3.71 Å
Volume 288.7 Å³ per formula unit, formation energy -1.340 eV/atom
Same arrangement of atoms: Rb2NaPrI6, Ca2AlNbO6, Sr2InSbO6, Sr2EuSbO6

### N4Te4ClOF20
Space group P1 (No. 1), 60 atoms in the conventional cell
Cell: a = 7.316 Å, b = 12.123 Å, c = 13.180 Å, α = 70.59 °, β = 87.32 °, γ = 82.10 °
Te ×1 at 0.0053 0.0277 0.2495; neighbours 6 F at 1.81 Å
Te ×1 at 0.5528 0.4947 0.8998; neighbours 4 F at 1.83–1.97 Å
Te ×1 at 0.9669 0.0320 0.6442; neighbours 4 F at 1.83–2.04 Å
Te ×1 at 0.5242 0.4356 0.2051; neighbours 4 F at 1.86–1.97 Å
Te ×1 at 0.1000 0.2904 0.8741; neighbours 6 F at 1.81–1.83 Å
Te ×1 at 0.5150 0.8612 0.5284; neighbours 6 F at 1.81 Å
Te ×1 at 0.9912 0.7282 0.0537; neighbours 6 F at 1.81–1.83 Å
Te ×1 at 0.4362 0.2349 0.5242; neighbours 4 F at 1.83–2.07 Å
N ×1 at 0.3793 0.6763 0.2586; neighbours 1 Cl at 1.50 Å
N ×1 at 0.9870 0.7390 0.6962; neighbours 1 N at 1.10 Å
N ×1 at 0.5266 0.0092 0.9057; neighbours 1 N at 1.13 Å, 1 O at 1.19 Å
N ×1 at 0.9766 0.2909 0.3985; neighbours 1 Cl at 1.54 Å
N ×1 at 0.4638 0.9075 0.1565; neighbours 1 Cl at 1.50 Å
N ×1 at 0.7703 0.5076 0.3002; neighbours 1 Cl at 1.49 Å
N ×1 at 0.4794 0.9268 0.9001; neighbours 1 N at 1.13 Å
N ×1 at 0.0071 0.6468 0.6984; neighbours 1 N at 1.10 Å
Cl ×1 at 0.9217 0.4254 0.3687; neighbours 2 N at 1.49–1.54 Å
Cl ×1 at 0.4896 0.7760 0.2081; neighbours 2 N at 1.50 Å
O ×1 at 0.3677 0.5305 0.5988
O ×1 at 0.5763 0.0956 0.9123; neighbours 1 N at 1.19 Å
F ×1 at 0.7929 0.9604 0.2688; neighbours 1 Te at 1.82 Å
F ×1 at 0.6984 0.6106 0.8855; neighbours 1 Te at 1.83 Å
F ×1 at 0.9302 0.1695 0.6756; neighbours 1 Te at 1.83 Å
F ×1 at 0.6560 0.2989 0.2959; neighbours 1 Te at 1.86 Å
F ×1 at 0.1731 0.1513 0.8516; neighbours 1 Te at 1.81 Å
F ×1 at 0.2689 0.8495 0.5462; neighbours 1 Te at 1.82 Å
F ×1 at 0.2141 0.7815 0.0411; neighbours 1 Te at 1.82 Å
F ×1 at 0.4508 0.1828 0.6715; neighbours 1 Te at 1.83 Å
F ×1 at 0.2178 0.0936 0.2339; neighbours 1 Te at 1.82 Å
F ×1 at 0.3290 0.3362 0.8383; neighbours 1 Te at 1.83 Å
F ×1 at 0.5093 0.9223 0.6369; neighbours 1 Te at 1.81 Å
F ×1 at 0.0961 0.5798 0.1309; neighbours 1 Te at 1.83 Å
F ×1 at 0.0280 0.4279 0.9019; neighbours 1 Te at 1.83 Å
F ×1 at 0.7601 0.8751 0.5086; neighbours 1 Te at 1.82 Å
F ×1 at 0.7664 0.6752 0.0690; neighbours 1 Te at 1.83 Å
F ×1 at 0.8782 0.1701 0.1781; neighbours 1 Te at 1.81 Å
F ×1 at 0.9641 0.0554 0.3770; neighbours 1 Te at 1.82 Å
F ×1 at 0.4199 0.5638 0.0022; neighbours 1 Te at 1.97 Å
F ×1 at 0.1961 0.1034 0.5712; neighbours 1 Te at 2.04 Å
F ×1 at 0.7173 0.4152 0.1037; neighbours 1 Te at 1.95 Å
F ×1 at 0.1777 0.2235 0.0130; neighbours 1 Te at 1.82 Å
F ×1 at 0.4610 0.0082 0.4307; neighbours 1 Te at 1.82 Å
F ×1 at 0.0303 0.6943 0.9300; neighbours 1 Te at 1.81 Å
F ×1 at 0.6922 0.1329 0.5429; neighbours 1 Te at 2.07 Å
F ×1 at 0.0458 0.9980 0.1232; neighbours 1 Te at 1.82 Å
F ×1 at 0.6730 0.4843 0.7721; neighbours 1 Te at 1.90 Å
F ×1 at 0.7878 0.9790 0.7501; neighbours 1 Te at 1.88 Å
F ×1 at 0.3488 0.3946 0.3257; neighbours 1 Te at 1.97 Å
F ×1 at 0.0287 0.3596 0.7355; neighbours 1 Te at 1.81 Å
F ×1 at 0.5709 0.7140 0.6235; neighbours 1 Te at 1.81 Å
F ×1 at 0.9494 0.7590 0.1798; neighbours 1 Te at 1.83 Å
F ×1 at 0.2386 0.3444 0.5422; neighbours 1 Te at 1.89 Å
F ×1 at 0.1321 0.8841 0.3211; neighbours 1 Te at 1.82 Å
F ×1 at 0.3671 0.5883 0.8096; neighbours 1 Te at 1.84 Å
F ×1 at 0.1335 0.9578 0.7552; neighbours 1 Te at 1.85 Å
F ×1 at 0.4001 0.3435 0.1511; neighbours 1 Te at 1.86 Å
F ×1 at 0.8714 0.2480 0.9141; neighbours 1 Te at 1.82 Å
F ×1 at 0.5214 0.7991 0.4199; neighbours 1 Te at 1.82 Å
F ×1 at 0.8835 0.8760 0.9809; neighbours 1 Te at 1.81 Å
F ×1 at 0.5829 0.3524 0.5104; neighbours 1 Te at 1.86 Å
Volume 546.0 Å³ per formula unit, formation energy -1.356 eV/atom

### NaBiP4O12
Space group P2_1/c (No. 14), 72 atoms in the conventional cell
Cell: a = 7.163 Å, b = 13.016 Å, c = 12.102 Å, β = 125.92 °
Na ×4 at 0.5678 0.7802 0.0641; neighbours 7 O at 2.32–3.01 Å
Bi ×4 at 0.9647 0.7850 0.9770; neighbours 8 O at 2.37–2.55 Å
P ×4 at 0.3836 0.6136 0.2634; neighbours 4 O at 1.48–1.59 Å
P ×4 at 0.1600 0.8694 0.3058; neighbours 4 O at 1.49–1.59 Å
P ×4 at 0.4939 0.6014 0.7422; neighbours 4 O at 1.49–1.58 Å
P ×4 at 0.9245 0.9126 0.6971; neighbours 4 O at 1.48–1.60 Å
O ×4 at 0.8459 0.4752 0.1306; neighbours 2 P at 1.59 Å
O ×4 at 0.8361 0.6606 0.0825; neighbours 1 P at 1.48 Å, 1 Na at 2.38 Å, 1 Bi at 2.55 Å
O ×4 at 0.8178 0.2847 0.1046; neighbours 1 P at 1.49 Å, 1 Na at 2.43 Å, 1 Bi at 2.46 Å
O ×4 at 0.7004 0.6661 0.7899; neighbours 1 P at 1.49 Å, 1 Na at 2.41 Å, 1 Bi at 2.47 Å
O ×4 at 0.0279 0.3667 0.3428; neighbours 1 P at 1.49 Å, 1 Bi at 2.40 Å, 1 Na at 2.66 Å
O ×4 at 0.5920 0.6433 0.3997; neighbours 1 P at 1.49 Å, 1 Na at 2.32 Å, 1 Bi at 2.44 Å
O ×4 at 0.8570 0.6036 0.2910; neighbours 1 P at 1.49 Å, 1 Bi at 2.39 Å
O ×4 at 0.2865 0.8098 0.6521; neighbours 1 P at 1.48 Å, 1 Bi at 2.37 Å, 1 Na at 3.01 Å
O ×4 at 0.5957 0.1274 0.6689; neighbours 2 P at 1.58 Å
O ×4 at 0.4228 0.9873 0.7073; neighbours 2 P at 1.58 Å
O ×4 at 0.3063 0.8946 0.0925; neighbours 1 P at 1.49 Å, 1 Bi at 2.44 Å, 1 Na at 2.57 Å
O ×4 at 0.1978 0.9219 0.7877; neighbours 2 P at 1.59 Å
Volume 228.4 Å³ per formula unit, formation energy -2.326 eV/atom


Relaxed crystal structure (±5 kJ/mol per atom)

CeAlIrH2
Space group P6_3/mmc (No. 194), 10 atoms in the conventional cell
Cell: a = 4.373 Å, c = 8.211 Å
Ce ×2; neighbours 6 H at 2.55 Å
Al ×2
H ×4; neighbours 1 Ir at 1.69 Å, 3 Ce at 2.55 Å
Ir ×2; neighbours 2 H at 1.69 Å
Volume 68.0 Å³ per formula unit, formation energy -335 kJ/mol